Crystal structures (calculated, from a machine-learned potential, ±5 kJ/mol per atom)

### Ca3Au8Ge3
Space group P2/m (No. 10), 28 atoms in the conventional cell
Cell: a = 9.458 Å, b = 4.394 Å, c = 13.203 Å, β = 91.16 °
Ca ×2; neighbours 11 Au at 3.07–3.72 Å, 5 Ge at 3.08–3.28 Å, 3 Ca at 4.10–4.39 Å
Ca ×2; neighbours 12 Au at 3.08–3.68 Å, 4 Ge at 3.15–3.60 Å, 3 Ca at 4.13–4.39 Å
Ca ×1; neighbours 10 Au at 3.02–3.61 Å, 6 Ge at 3.09–3.53 Å, 4 Ca at 4.13–4.39 Å
Ca ×1; neighbours 12 Au at 3.12–3.53 Å, 4 Ge at 3.64 Å, 4 Ca at 4.10–4.39 Å
Ge ×2; neighbours 5 Au at 2.50–2.79 Å, 5 Ca at 3.15–3.53 Å
Ge ×2; neighbours 4 Au at 2.48–2.74 Å, 1 Ge at 2.60 Å, 5 Ca at 3.08–3.64 Å
Ge ×2; neighbours 1 Ge at 2.60 Å, 5 Au at 2.66–2.75 Å, 4 Ca at 3.09–3.60 Å
Au ×2; neighbours 2 Ge at 2.52 Å, 4 Au at 2.83–2.94 Å, 4 Ca at 3.13–3.37 Å
Au ×2; neighbours 2 Ge at 2.51 Å, 4 Au at 2.85–2.98 Å, 4 Ca at 3.02–3.41 Å
Au ×2; neighbours 3 Ge at 2.50–2.72 Å, 2 Au at 2.77–2.94 Å, 5 Ca at 3.16–3.72 Å
Au ×2; neighbours 1 Ge at 2.48 Å, 4 Au at 2.77–2.98 Å, 5 Ca at 3.15–3.68 Å
Au ×2; neighbours 3 Ge at 2.75–2.79 Å, 5 Au at 2.77–2.88 Å, 4 Ca at 3.07–3.61 Å
Au ×2; neighbours 1 Ge at 2.74 Å, 7 Au at 2.81–2.95 Å, 4 Ca at 3.13–3.53 Å
Au ×1; neighbours 8 Au at 2.75–2.95 Å, 4 Ca at 3.31 Å
Au ×1; neighbours 2 Ge at 2.66 Å, 6 Au at 2.88 Å, 4 Ca at 3.33 Å
Au ×2; neighbours 1 Ge at 2.56 Å, 5 Au at 2.75–2.84 Å, 4 Ca at 3.08–3.57 Å
Volume 274.3 Å³ per formula unit, formation energy -611 kJ/mol

---

### CaAuIn
Space group Pnma (No. 62), 12 atoms in the conventional cell
Cell: a = 7.310 Å, b = 4.564 Å, c = 8.329 Å
Ca ×4; neighbours 5 Au at 3.12–3.19 Å, 6 In at 3.32–3.41 Å, 4 Ca at 3.81–3.85 Å
In ×4; neighbours 4 Au at 2.77–2.86 Å, 6 Ca at 3.32–3.41 Å, 2 In at 3.44 Å
Au ×4; neighbours 4 In at 2.77–2.86 Å, 5 Ca at 3.12–3.19 Å
Volume 69.5 Å³ per formula unit, formation energy -195 kJ/mol

* * *

Crystal structure (±3 kJ/mol per atom)

### CaAu2O4
Space group I4_1/a (No. 88), 28 atoms in the conventional cell, origin choice 2
Cell: a = 5.968 Å, c = 10.002 Å
Ca ×4 at 0.0000 0.2500 0.1250
Au ×8 at 0.2500 0.7500 0.2500
O ×16 at 0.6540 0.0449 0.1751
Volume 89.1 Å³ per formula unit, formation energy -817 kJ/mol